## Crystal structures (calculated, machine-learned potential, ±6 kJ/mol per atom)

### NpRh2Sn
Space group Fm-3m (No. 225), 16 atoms in the conventional cell
Cell: a = 6.626 Å
Np ×4 at 0.0000 0.0000 0.5000; neighbours 8 Rh at 2.87 Å, 6 Sn at 3.31 Å, 12 Np at 4.69 Å
Sn ×4 at 0.0000 0.5000 0.5000; neighbours 8 Rh at 2.87 Å, 6 Np at 3.31 Å
Rh ×8 at 0.2500 0.2500 0.2500; neighbours 4 Sn at 2.87 Å, 4 Np at 2.87 Å, 6 Rh at 3.31 Å
Volume 72.7 Å³ per formula unit, formation energy -229 kJ/mol
Same arrangement of atoms: PmAg2Zn, HoErRh2, CaPmRh2, PmPd2Cd

### Np2S3
Space group Pnma (No. 62), 20 atoms in the conventional cell
Cell: a = 10.776 Å, b = 3.931 Å, c = 10.461 Å
Np ×4 at 0.4914 0.7500 0.8135; neighbours 7 S at 2.78–2.83 Å
Np ×4 at 0.8075 0.7500 0.0058; neighbours 8 S at 2.87–3.28 Å
S ×4 at 0.5473 0.7500 0.3734; neighbours 5 Np at 2.80–2.88 Å
S ×4 at 0.3784 0.7500 0.0548; neighbours 5 Np at 2.78–2.88 Å
S ×4 at 0.7293 0.7500 0.7029; neighbours 5 Np at 2.81–3.28 Å
Volume 110.8 Å³ per formula unit, formation energy -988 kJ/mol

### NpSb
Space group Fm-3m (No. 225), 8 atoms in the conventional cell
Cell: a = 6.235 Å
Np ×4 at 0.0000 0.5000 0.5000; neighbours 6 Sb at 3.12 Å, 12 Np at 4.41 Å
Sb ×4 at 0.0000 0.0000 0.5000; neighbours 6 Np at 3.12 Å
Volume 60.6 Å³ per formula unit, formation energy -158 kJ/mol
Same arrangement of atoms: ScP, MgCe, PuTe, CsB

### NpSbTe
Space group P4/nmm (No. 129), 6 atoms in the conventional cell, origin choice 2
Cell: a = 4.279 Å, c = 9.140 Å
Np ×2 at 0.2500 0.2500 0.7281; neighbours 5 Te at 3.16–3.26 Å, 4 Sb at 3.28 Å, 4 Np at 4.28 Å
Sb ×2 at 0.2500 0.7500 0.0000; neighbours 4 Sb at 3.03 Å, 4 Np at 3.28 Å
Te ×2 at 0.2500 0.2500 0.3720; neighbours 5 Np at 3.16–3.26 Å
Volume 83.7 Å³ per formula unit, formation energy -306 kJ/mol
Same arrangement of atoms: SmSbTe, ThSbTe

---

## ENp3, E = Gd, Ho, Er and Tm, space group Pm-3m (No. 221) (±1.5 kcal/mol per atom)

| compound | a (Å) | volume per formula unit (Å³) | E–Np distance (Å) | formation energy (kcal/mol) |
| --- | --- | --- | --- | --- |
| GdNp3 | 4.690 | 103.2 | 3.32 | 32 |
| HoNp3 | 4.653 | 100.8 | 3.29 | 29 |
| ErNp3 | 4.657 | 101.0 | 3.29 | 29 |
| TmNp3 | 4.644 | 100.1 | 3.28 | 28 |

---

## Polymorphs of NpAg3 (±3 kJ/mol)

a) P6_3/mmc, 85.1 Å³ per formula unit, relative energy 0.0 kJ/mol; a = 6.403 Å, c = 4.794 Å
   Np (0.333, 0.667, 0.750): 12 Ag at 3.14–3.21 Å, 6 Np at 4.41 Å
   Ag (0.850, 0.700, 0.750): 8 Ag at 2.88–3.52 Å, 4 Np at 3.14–3.21 Å

b) Fm-3m, 84.0 Å³ per formula unit, relative energy 0.8 kJ/mol; a = 6.951 Å
   Np (0.500, 0.500, 0.000): 14 Ag at 3.01–3.48 Å
   Ag (0.750, 0.250, 0.250): 10 Ag at 3.01–3.48 Å, 4 Np at 3.01 Å
   Ag (0.500, 0.000, 0.000): 8 Ag at 3.01 Å, 6 Np at 3.48 Å

---

## Polymorphs of NpAl3 (±7 meV/atom)

1) Pm-3m, 76.0 Å³ per formula unit, relative energy 0 meV/atom; a = 4.236 Å
   Np (0.500, 0.500, 0.500): 12 Al at 3.00 Å, 6 Np at 4.24 Å
   Al (0.500, 0.000, 0.000): 4 Np at 3.00 Å, 8 Al at 3.00 Å
2) P6_3/mmc, 76.4 Å³ per formula unit, relative energy 16 meV/atom; a = 6.186 Å, c = 4.611 Å
   Np (0.667, 0.333, 0.250): 12 Al at 3.02–3.10 Å, 8 Np at 4.25–4.61 Å
   Al (0.302, 0.151, 0.750): 6 Al at 2.80 Å, 4 Np at 3.02–3.10 Å

---

## Crystal structures (±6 kJ/mol per atom)

NpCu4Al8
Space group I4/mmm (No. 139), 26 atoms in the conventional cell
Cell: a = 8.770 Å, c = 5.105 Å
Np ×2 at 0.0000 0.0000 0.0000; neighbours 12 Al at 3.04–3.19 Å, 8 Cu at 3.35 Å
Al ×8 at 0.0000 0.6535 0.0000; neighbours 4 Cu at 2.67 Å, 5 Al at 2.69–2.82 Å, 1 Np at 3.04 Å
Al ×8 at 0.0000 0.2180 0.5000; neighbours 4 Cu at 2.55 Å, 6 Al at 2.70–2.82 Å, 2 Np at 3.19 Å
Cu ×8 at 0.7500 0.7500 0.2500; neighbours 8 Al at 2.55–2.67 Å, 2 Cu at 2.55 Å, 2 Np at 3.35 Å
Volume 196.3 Å³ per formula unit, formation energy -351 kJ/mol
Same arrangement of atoms: TbCr4Al8, NdCr4Al8, PrMn4Al8, UCu4Al8

---

PmPrIr2
Space group Fm-3m (No. 225), 16 atoms in the conventional cell
Cell: a = 6.969 Å
Pm ×4 at 0.0000 0.0000 0.0000; neighbours 8 Ir at 3.02 Å, 6 Pr at 3.48 Å, 12 Pm at 4.93 Å
Pr ×4 at 0.5000 0.0000 0.0000; neighbours 8 Ir at 3.02 Å, 6 Pm at 3.48 Å, 12 Pr at 4.93 Å
Ir ×8 at 0.7500 0.2500 0.2500; neighbours 4 Pm at 3.02 Å, 4 Pr at 3.02 Å, 6 Ir at 3.48 Å
Volume 84.6 Å³ per formula unit, formation energy -227 kJ/mol
Same arrangement of atoms: HoPaRu2, PmNdRu2

---

Sr2Ca6Mn7FeO20
Space group P1 (No. 1), 144 atoms in the conventional cell
Cell: a = 10.667 Å, b = 10.833 Å, c = 17.214 Å, α = 108.26 °, β = 108.03 °, γ = 90.10 °
Sr: neighbours 9 O at 2.38–3.06 Å
Ca: neighbours 8 to 9 O at 2.24–3.13 Å
Mn: neighbours 4 to 6 O at 1.81–2.23 Å
Fe: neighbours 6 O at 1.90–2.25 Å
O: neighbours 0 to 2 Mn at 1.81–2.23 Å, 0 to 4 Ca at 2.24–3.13 Å, 0 to 3 Sr at 2.38–3.06 Å, 0 to 2 Fe at 1.90–2.25 Å
Volume 446.4 Å³ per formula unit, formation energy -8883 kJ/mol

---

Fe4O13
Space group C2/m (No. 12), 34 atoms in the conventional cell
Cell: a = 9.295 Å, b = 8.074 Å, c = 6.198 Å, β = 129.12 °
Fe ×4 at 0.2500 0.7500 0.0000; neighbours 6 O at 1.74–2.26 Å
Fe ×4 at 0.2500 0.2500 0.5000; neighbours 6 O at 1.80–2.23 Å
O ×4 at 0.8123 0.5000 0.2080; neighbours 1 O at 1.32 Å, 2 Fe at 2.26 Å
O ×4 at 0.8078 0.5000 0.4168; neighbours 1 O at 1.32 Å, 2 Fe at 2.23 Å
O ×8 at 0.6802 0.3355 0.6901; neighbours 2 Fe at 1.74–1.80 Å
O ×2 at 0.0000 0.5000 0.0000
O ×8 at 0.0048 0.7966 0.8879; neighbours 1 O at 1.45 Å, 2 Fe at 1.95–2.08 Å
Volume 180.4 Å³ per formula unit, formation energy -757 kJ/mol

---

Rb4Nb2S10O
Space group Pca2_1 (No. 29), 68 atoms in the conventional cell
Cell: a = 12.790 Å, b = 7.728 Å, c = 17.964 Å
Rb ×4 at 0.0625 0.2910 0.4834; neighbours 10 S at 3.16–4.20 Å
Rb ×4 at 0.2638 0.8394 0.6158; neighbours 1 O at 2.76 Å, 8 S at 3.30–4.13 Å
Rb ×4 at 0.0937 0.3523 0.1874; neighbours 1 O at 2.95 Å, 9 S at 3.33–3.98 Å
Rb ×4 at 0.7368 0.3195 0.3468; neighbours 1 O at 3.23 Å, 9 S at 3.30–3.60 Å
Nb ×4 at 0.4576 0.2431 0.2547; neighbours 1 O at 1.75 Å, 6 S at 2.46–2.91 Å
Nb ×4 at 0.8958 0.7197 0.4446; neighbours 7 S at 2.24–2.83 Å
S ×4 at 0.3475 0.4694 0.1948; neighbours 1 S at 2.07 Å, 1 Nb at 2.49 Å, 5 Rb at 3.37–4.20 Å
S ×4 at 0.2615 0.0615 0.4277; neighbours 1 S at 2.07 Å, 1 Nb at 2.43 Å, 3 Rb at 3.26–3.79 Å
S ×4 at 0.4311 0.7412 0.0028; neighbours 1 S at 2.08 Å, 1 Nb at 2.45 Å, 4 Rb at 3.30–3.98 Å
S ×4 at 0.4594 0.0881 0.5463; neighbours 1 S at 2.08 Å, 1 Nb at 2.49 Å, 4 Rb at 3.33–4.13 Å
S ×4 at 0.7340 0.7592 0.8422; neighbours 1 S at 2.07 Å, 2 Nb at 2.50–2.91 Å, 3 Rb at 3.42–3.65 Å
S ×4 at 0.9851 0.5297 0.3513; neighbours 2 Nb at 2.49 Å, 4 Rb at 3.16–3.57 Å
S ×4 at 0.3365 0.2255 0.1472; neighbours 1 S at 2.07 Å, 1 Nb at 2.48 Å, 3 Rb at 3.25–3.34 Å
S ×4 at 0.0676 0.9292 0.7678; neighbours 1 S at 2.08 Å, 1 Nb at 2.46 Å, 3 Rb at 3.33–3.77 Å
S ×4 at 0.3198 0.4915 0.5109; neighbours 1 Nb at 2.24 Å, 5 Rb at 3.36–3.67 Å
S ×4 at 0.0109 0.9571 0.3565; neighbours 1 S at 2.08 Å, 2 Nb at 2.49–2.83 Å, 2 Rb at 3.51–3.60 Å
O ×4 at 0.0777 0.7293 0.2090; neighbours 1 Nb at 1.75 Å, 3 Rb at 2.76–3.23 Å
Volume 443.9 Å³ per formula unit, formation energy -1983 kJ/mol

---

Na2Cd3P4O14
Space group P-1 (No. 2), 23 atoms in the conventional cell
Cell: a = 5.628 Å, b = 6.991 Å, c = 7.823 Å, α = 77.14 °, β = 82.66 °, γ = 67.75 °
Na ×2 at 0.5863 0.0084 0.6820; neighbours 6 O at 2.29–2.65 Å
Cd ×2 at 0.1881 0.5378 0.3081; neighbours 6 O at 2.25–2.37 Å
Cd ×1 at 0.0000 0.0000 0.0000; neighbours 6 O at 2.28–2.35 Å
P ×2 at 0.1965 0.7352 0.6659; neighbours 4 O at 1.50–1.61 Å
P ×2 at 0.6536 0.6722 0.0754; neighbours 4 O at 1.49–1.59 Å
O ×2 at 0.2534 0.5738 0.8518; neighbours 2 P at 1.59–1.61 Å
O ×2 at 0.5484 0.2678 0.4265; neighbours 1 P at 1.52 Å, 1 Cd at 2.31 Å, 2 Na at 2.35–2.65 Å
O ×2 at 0.6865 0.6976 0.8802; neighbours 1 P at 1.49 Å, 1 Na at 2.29 Å, 1 Cd at 2.30 Å
O ×2 at 0.9648 0.0600 0.2782; neighbours 1 P at 1.50 Å, 1 Cd at 2.28 Å, 1 Na at 2.43 Å
O ×2 at 0.9468 0.3444 0.4379; neighbours 1 P at 1.53 Å, 2 Cd at 2.25 Å
O ×2 at 0.6280 0.2379 0.8582; neighbours 1 P at 1.54 Å, 2 Cd at 2.28–2.35 Å, 1 Na at 2.43 Å
O ×2 at 0.8155 0.7614 0.1544; neighbours 1 P at 1.53 Å, 2 Cd at 2.33–2.37 Å, 1 Na at 2.60 Å
Volume 277.4 Å³ per formula unit, formation energy -5187 kJ/mol

---

Gd4GaSbS9
Space group Aea2 (No. 41), 120 atoms in the conventional cell
Cell: a = 13.491 Å, b = 13.826 Å, c = 14.037 Å
Gd ×8 at 0.3150 0.3905 0.5186; neighbours 8 S at 2.70–3.71 Å
Gd ×8 at 0.1017 0.1723 0.5088; neighbours 8 S at 2.72–3.69 Å
Gd ×8 at 0.1824 0.1658 0.7910; neighbours 8 S at 2.71–3.56 Å
Gd ×8 at 0.3972 0.1103 0.5592; neighbours 9 S at 2.70–3.69 Å
Ga ×8 at 0.4081 0.8951 0.2817; neighbours 4 S at 2.27–2.31 Å
Sb ×8 at 0.1130 0.9203 0.2483; neighbours 4 S at 2.44–2.83 Å
S ×8 at 0.1006 0.4088 0.5746; neighbours 1 Sb at 2.45 Å, 4 Gd at 2.76–3.40 Å
S ×8 at 0.4189 0.0941 0.7579; neighbours 2 Sb at 2.44–2.63 Å, 3 Gd at 2.81–3.69 Å
S ×8 at 0.3020 0.9885 0.1935; neighbours 1 Ga at 2.29 Å, 3 Gd at 2.81–3.69 Å, 1 Sb at 2.83 Å
S ×8 at 0.3095 0.8017 0.3772; neighbours 1 Ga at 2.29 Å, 3 Gd at 2.82–2.88 Å
S ×4 at 0.0000 0.0000 0.8749; neighbours 2 Ga at 2.31 Å, 4 Gd at 3.31–3.56 Å
S ×8 at 0.0081 0.1953 0.6867; neighbours 1 Ga at 2.27 Å, 4 Gd at 2.80–3.71 Å
S ×8 at 0.0671 0.7530 0.4325; neighbours 4 Gd at 2.70–2.80 Å
S ×8 at 0.2515 0.0568 0.9383; neighbours 4 Gd at 2.70–2.73 Å
S ×4 at 0.0000 0.0000 0.5005; neighbours 4 Gd at 2.75–2.93 Å
S ×8 at 0.2560 0.2335 0.6243; neighbours 4 Gd at 2.71–2.77 Å
Volume 327.3 Å³ per formula unit, formation energy -2611 kJ/mol

---

HfRh2Cd
Space group Fm-3m (No. 225), 16 atoms in the conventional cell
Cell: a = 6.366 Å
Hf ×4 at 0.5000 0.5000 0.5000; neighbours 8 Rh at 2.76 Å, 6 Cd at 3.18 Å
Cd ×4 at 0.0000 0.5000 0.5000; neighbours 8 Rh at 2.76 Å, 6 Hf at 3.18 Å
Rh ×8 at 0.7500 0.2500 0.2500; neighbours 4 Cd at 2.76 Å, 4 Hf at 2.76 Å, 6 Rh at 3.18 Å
Volume 64.5 Å³ per formula unit, formation energy -289 kJ/mol
Same arrangement of atoms: TiAgAu2, MgPd2Hg, Dy2OsPd, TiCr2Re

---

## Crystal structures (±1.5 kcal/mol per atom)

### NpAl3
Space group P6_3/mmc (No. 194), 8 atoms in the conventional cell
Cell: a = 6.186 Å, c = 4.611 Å
Np ×2 at 0.6667 0.3333 0.2500
Al ×6 at 0.3019 0.1509 0.7500
Volume 76.4 Å³ per formula unit, formation energy -29 kcal/mol
Same arrangement of atoms: YAl3

---

### Li2Mn2Si3O9
Space group P2_1/c (No. 14), 64 atoms in the conventional cell
Cell: a = 10.369 Å, b = 7.093 Å, c = 11.751 Å, β = 109.26 °
Li ×4 at 0.9537 0.0781 0.3846
Li ×4 at 0.5793 0.9124 0.3114
Mn ×4 at 0.9531 0.1127 0.0871
Mn ×4 at 0.5633 0.3268 0.4538
Si ×4 at 0.7778 0.4783 0.0577
Si ×4 at 0.7645 0.8587 0.1582
Si ×4 at 0.7317 0.5128 0.2952
O ×4 at 0.9081 0.3830 0.0349
O ×4 at 0.8853 0.0041 0.2175
O ×4 at 0.8662 0.4912 0.4122
O ×4 at 0.8214 0.7010 0.0836
O ×4 at 0.7595 0.4045 0.1829
O ×4 at 0.7172 0.7430 0.2606
O ×4 at 0.6373 0.4407 0.9506
O ×4 at 0.6261 0.9510 0.0714
O ×4 at 0.5908 0.4434 0.3063
Volume 204.0 Å³ per formula unit, formation energy -1009 kcal/mol

---

NpAs2
Space group P4/nmm (No. 129), 6 atoms in the conventional cell, origin choice 2
Cell: a = 3.939 Å, c = 8.126 Å
Np ×2 at 0.7500 0.7500 0.7171; neighbours 9 As at 2.85–3.03 Å, 8 Np at 3.94–4.50 Å
As ×2 at 0.7500 0.7500 0.3594; neighbours 5 Np at 2.85–2.91 Å
As ×2 at 0.2500 0.7500 0.0000; neighbours 4 As at 2.79 Å, 4 Np at 3.03 Å
Volume 63.1 Å³ per formula unit, formation energy -62 kcal/mol

---

CaCuSi4O10
Space group P4/ncc (No. 130), 64 atoms in the conventional cell, origin choice 2
Cell: a = 7.293 Å, c = 15.082 Å
Ca ×4 at 0.7500 0.2500 0.5000; neighbours 8 O at 2.36–2.63 Å
Cu ×4 at 0.7500 0.7500 0.5813; neighbours 4 O at 1.92 Å
Si ×16 at 0.4268 0.0024 0.6468; neighbours 4 O at 1.58–1.63 Å
O ×16 at 0.5066 0.8519 0.5815; neighbours 1 Si at 1.58 Å, 1 Cu at 1.92 Å, 1 Ca at 2.36 Å
O ×16 at 0.4974 0.7928 0.3744; neighbours 2 Si at 1.62 Å, 1 Ca at 2.63 Å
O ×8 at 0.9612 0.4612 0.2500; neighbours 2 Si at 1.61 Å
Volume 200.5 Å³ per formula unit, formation energy -1091 kcal/mol

---

## Crystal structures (±6 kJ/mol per atom)

### NpAu2Sn
Space group Fmmm (No. 69), 16 atoms in the conventional cell
Cell: a = 6.973 Å, b = 6.989 Å, c = 7.011 Å
Np ×4 at 0.5000 0.0000 0.5000
Sn ×4 at 0.5000 0.5000 0.5000
Au ×8 at 0.7500 0.2500 0.2500
Volume 85.4 Å³ per formula unit, formation energy -160 kJ/mol

---

### Pd3Bi2S2
Space group I2_13 (No. 199), 28 atoms in the conventional cell
Cell: a = 8.270 Å
Bi ×8 at 0.7456 0.2544 0.7544
Pd ×12 at 0.7500 0.5288 0.0000
S ×8 at 0.4699 0.5301 0.0301
Volume 141.4 Å³ per formula unit, formation energy -256 kJ/mol
Same arrangement of atoms: Bi2Pt3Se2